Relaxed crystal structures (computed, ±0.03 eV/atom)

CaMg3O4
Space group Pm-3m (No. 221), 8 atoms in the conventional cell
Cell: a = 4.386 Å
Ca ×1 at 0.0000 0.0000 0.0000; neighbours 6 O at 2.19 Å
Mg ×3 at 0.0000 0.5000 0.5000; neighbours 6 O at 2.19 Å
O ×3 at 0.5000 0.0000 0.0000; neighbours 4 Mg at 2.19 Å, 2 Ca at 2.19 Å
O ×1 at 0.5000 0.5000 0.5000; neighbours 6 Mg at 2.19 Å
Volume 84.4 Å³ per formula unit, formation energy -3.009 eV/atom
Same arrangement of atoms: Mg3HfO4, Pd3ScH4, Mg3BiO4, Mg3NbO4

Ca19Mg2P14O56
Space group R3 (No. 146), 273 atoms in the conventional cell
Cell: a = 10.299 Å, c = 36.892 Å
Ca ×9 at 0.2844 0.1282 0.1726; neighbours 8 O at 2.35–2.66 Å
Ca ×9 at 0.5457 0.0724 0.0096; neighbours 9 O at 2.39–2.82 Å
Ca ×9 at 0.8240 0.6122 0.2677; neighbours 8 O at 2.33–2.69 Å
Ca ×9 at 0.0473 0.5091 0.1031; neighbours 8 O at 2.34–2.66 Å
Ca ×9 at 0.8585 0.7265 0.0674; neighbours 8 O at 2.30–2.88 Å
Ca ×9 at 0.6047 0.8079 0.2340; neighbours 8 O at 2.32–2.77 Å
Ca ×3 at 0.0000 0.0000 0.3097; neighbours 6 O at 2.35–2.60 Å
Mg ×3 at 0.3333 0.6667 0.1665; neighbours 6 O at 2.06 Å
Mg ×3 at 0.6667 0.3333 0.3319; neighbours 6 O at 2.06 Å
P ×3 at 0.0000 0.0000 0.2343; neighbours 4 O at 1.50–1.55 Å
P ×3 at 0.6667 0.3333 0.0660; neighbours 4 O at 1.53 Å
P ×9 at 0.1977 0.3577 0.0314; neighbours 4 O at 1.52–1.55 Å
P ×9 at 0.9829 0.4744 0.1986; neighbours 4 O at 1.52–1.56 Å
P ×9 at 0.1815 0.3227 0.1355; neighbours 4 O at 1.53 Å
P ×9 at 0.0100 0.4821 0.3023; neighbours 4 O at 1.53–1.54 Å
O ×9 at 0.3348 0.3893 0.0544; neighbours 1 P at 1.54 Å, 3 Ca at 2.39–2.45 Å
O ×9 at 0.9425 0.3339 0.2218; neighbours 1 P at 1.55 Å, 3 Ca at 2.33–2.47 Å
O ×9 at 0.0321 0.2470 0.1150; neighbours 1 P at 1.53 Å, 3 Ca at 2.30–2.66 Å
O ×9 at 0.0888 0.6321 0.2824; neighbours 1 P at 1.53 Å, 3 Ca at 2.32–2.69 Å
O ×9 at 0.2569 0.4929 0.1291; neighbours 1 P at 1.54 Å, 1 Mg at 2.08 Å, 2 Ca at 2.41–2.44 Å
O ×9 at 0.8402 0.4088 0.2950; neighbours 1 P at 1.54 Å, 1 Mg at 2.07 Å, 2 Ca at 2.40 Å
O ×9 at 0.0944 0.1847 0.0322; neighbours 1 P at 1.55 Å, 1 Mg at 2.06 Å, 2 Ca at 2.51–2.53 Å
O ×9 at 0.1560 0.5750 0.2023; neighbours 1 P at 1.56 Å, 1 Mg at 2.06 Å, 2 Ca at 2.42 Å
O ×3 at 0.0000 0.0000 0.1937; neighbours 1 P at 1.50 Å, 3 Ca at 2.66 Å
O ×3 at 0.6667 0.3333 0.0241; neighbours 1 P at 1.55 Å, 3 Ca at 2.39 Å
O ×9 at 0.1096 0.4303 0.0453; neighbours 1 P at 1.52 Å, 3 Ca at 2.48–2.88 Å
O ×9 at 0.9141 0.5665 0.2126; neighbours 1 P at 1.53 Å, 3 Ca at 2.38–2.77 Å
O ×9 at 0.8607 0.9983 0.2509; neighbours 1 P at 1.55 Å, 3 Ca at 2.38–2.60 Å
O ×9 at 0.6586 0.4720 0.0779; neighbours 1 P at 1.53 Å, 3 Ca at 2.34–2.82 Å
O ×9 at 0.1501 0.2852 0.1757; neighbours 1 P at 1.53 Å, 3 Ca at 2.37–2.60 Å
O ×9 at 0.3763 0.1798 0.0094; neighbours 1 P at 1.53 Å, 3 Ca at 2.33–2.49 Å
O ×9 at 0.9262 0.7525 0.3263; neighbours 1 P at 1.55 Å, 3 Ca at 2.35–2.66 Å
O ×9 at 0.9379 0.4197 0.1599; neighbours 1 P at 1.52 Å, 2 Ca at 2.34–2.49 Å
O ×9 at 0.2890 0.2699 0.1224; neighbours 1 P at 1.54 Å, 3 Ca at 2.35–2.59 Å
O ×9 at 0.0619 0.3720 0.2907; neighbours 1 P at 1.54 Å, 3 Ca at 2.39–2.66 Å
Volume 1129.6 Å³ per formula unit, formation energy -3.257 eV/atom
Same arrangement of atoms: Ca19Co2P14O56

Ca9MgP7O28
Space group Cc (No. 9), 180 atoms in the conventional cell
Cell: a = 17.849 Å, b = 10.315 Å, c = 13.633 Å, β = 115.48 °
Ca ×4 at 0.0066 0.4930 0.5014; neighbours 8 O at 2.32–2.82 Å
Ca ×4 at 0.7267 0.2602 0.4869; neighbours 8 O at 2.36–2.96 Å
Ca ×4 at 0.4982 0.4699 0.4933; neighbours 7 O at 2.34–2.58 Å
Ca ×4 at 0.1186 0.5379 0.8095; neighbours 8 O at 2.32–2.78 Å
Ca ×4 at 0.8264 0.2566 0.8062; neighbours 8 O at 2.31–2.75 Å
Ca ×4 at 0.1113 0.9592 0.8049; neighbours 8 O at 2.33–2.65 Å
Ca ×4 at 0.3780 0.9635 0.1985; neighbours 8 O at 2.36–2.62 Å
Ca ×4 at 0.6800 0.2375 0.1999; neighbours 8 O at 2.33–2.65 Å
Ca ×4 at 0.3918 0.5463 0.1956; neighbours 8 O at 2.32–2.66 Å
Mg ×4 at 0.2503 0.2493 0.5002; neighbours 6 O at 2.04–2.07 Å
P ×4 at 0.4980 0.2441 0.2303; neighbours 4 O at 1.51–1.61 Å
P ×4 at 0.2982 0.0189 0.9088; neighbours 4 O at 1.52–1.55 Å
P ×4 at 0.5462 0.2428 0.9089; neighbours 4 O at 1.53–1.55 Å
P ×4 at 0.3150 0.4960 0.9088; neighbours 4 O at 1.52–1.55 Å
P ×4 at 0.1862 0.9934 0.5983; neighbours 4 O at 1.52–1.55 Å
P ×4 at 0.4583 0.2314 0.5984; neighbours 4 O at 1.52–1.55 Å
P ×4 at 0.2013 0.5193 0.5985; neighbours 4 O at 1.53–1.55 Å
O ×4 at 0.4609 0.2104 0.1030; neighbours 1 P at 1.61 Å, 1 Ca at 2.82 Å
O ×4 at 0.5861 0.1911 0.2784; neighbours 1 P at 1.52 Å, 3 Ca at 2.39–2.96 Å
O ×4 at 0.4978 0.3884 0.2506; neighbours 1 P at 1.51 Å, 2 Ca at 2.36–2.42 Å
O ×4 at 0.4377 0.1701 0.2612; neighbours 1 P at 1.52 Å, 2 Ca at 2.37–2.44 Å
O ×4 at 0.3316 0.0625 0.0267; neighbours 1 P at 1.52 Å, 2 Ca at 2.36–2.50 Å
O ×4 at 0.5673 0.2205 0.0286; neighbours 1 P at 1.53 Å, 2 Ca at 2.34–2.41 Å
O ×4 at 0.3786 0.4798 0.0262; neighbours 1 P at 1.52 Å, 2 Ca at 2.32–2.42 Å
O ×4 at 0.3657 0.0111 0.8682; neighbours 1 P at 1.53 Å, 3 Ca at 2.39–2.75 Å
O ×4 at 0.4990 0.3694 0.8664; neighbours 1 P at 1.53 Å, 3 Ca at 2.40–2.65 Å
O ×4 at 0.2570 0.3796 0.8683; neighbours 1 P at 1.53 Å, 3 Ca at 2.39–2.78 Å
O ×4 at 0.2275 0.1130 0.8424; neighbours 1 P at 1.54 Å, 3 Ca at 2.33–2.48 Å
O ×4 at 0.4989 0.1222 0.8466; neighbours 1 P at 1.54 Å, 3 Ca at 2.37–2.55 Å
O ×4 at 0.3647 0.5238 0.8423; neighbours 1 P at 1.54 Å, 3 Ca at 2.36–2.49 Å
O ×4 at 0.2575 0.8831 0.8933; neighbours 1 P at 1.55 Å, 1 Mg at 2.04 Å, 2 Ca at 2.42–2.48 Å
O ×4 at 0.6269 0.2495 0.8925; neighbours 1 P at 1.55 Å, 1 Mg at 2.06 Å, 2 Ca at 2.43 Å
O ×4 at 0.2603 0.6179 0.8946; neighbours 1 P at 1.55 Å, 1 Mg at 2.05 Å, 2 Ca at 2.43–2.47 Å
O ×4 at 0.1376 0.9446 0.4804; neighbours 1 P at 1.55 Å, 3 Ca at 2.44–2.58 Å
O ×4 at 0.4475 0.2396 0.4804; neighbours 1 P at 1.54 Å, 3 Ca at 2.43–2.72 Å
O ×4 at 0.1416 0.5541 0.4809; neighbours 1 P at 1.54 Å, 3 Ca at 2.39–2.62 Å
O ×4 at 0.1223 0.0244 0.6422; neighbours 1 P at 1.53 Å, 3 Ca at 2.34–2.65 Å
O ×4 at 0.4957 0.0986 0.6450; neighbours 1 P at 1.54 Å, 3 Ca at 2.32–2.58 Å
O ×4 at 0.2686 0.6242 0.6407; neighbours 1 P at 1.53 Å, 3 Ca at 2.36–2.66 Å
O ×4 at 0.2489 0.8892 0.6613; neighbours 1 P at 1.52 Å, 3 Ca at 2.31–2.62 Å
O ×4 at 0.5111 0.3466 0.6599; neighbours 1 P at 1.52 Å, 3 Ca at 2.33–2.62 Å
O ×4 at 0.1492 0.5047 0.6622; neighbours 1 P at 1.53 Å, 3 Ca at 2.32–2.56 Å
O ×4 at 0.2355 0.1195 0.6060; neighbours 1 P at 1.55 Å, 1 Mg at 2.07 Å, 2 Ca at 2.43–2.46 Å
O ×4 at 0.3747 0.2405 0.6072; neighbours 1 P at 1.55 Å, 1 Mg at 2.07 Å, 2 Ca at 2.43–2.46 Å
O ×4 at 0.2461 0.3881 0.6073; neighbours 1 P at 1.55 Å, 1 Mg at 2.07 Å, 2 Ca at 2.44 Å
Volume 566.5 Å³ per formula unit, formation energy -3.181 eV/atom

CaMg2S3O12
Space group P6_3/m (No. 176), 36 atoms in the conventional cell
Cell: a = 8.271 Å, c = 7.346 Å
Ca ×2 at 0.0000 0.0000 0.5000; neighbours 6 O at 2.39 Å
Mg ×4 at 0.3333 0.6667 0.4517; neighbours 6 O at 2.01–2.13 Å
S ×6 at 0.6705 0.6377 0.2500; neighbours 4 O at 1.46–1.48 Å
O ×6 at 0.4759 0.6008 0.2500; neighbours 1 S at 1.48 Å, 2 Mg at 2.13 Å
O ×6 at 0.9547 0.7962 0.7500; neighbours 1 S at 1.47 Å, 2 Ca at 2.39 Å
O ×12 at 0.1443 0.7058 0.5854; neighbours 1 S at 1.46 Å, 1 Mg at 2.01 Å
Volume 217.6 Å³ per formula unit, formation energy -2.336 eV/atom

CaMg2S3O12
Space group P2_1/c (No. 14), 72 atoms in the conventional cell
Cell: a = 8.193 Å, b = 7.321 Å, c = 16.508 Å, β = 119.72 °
Ca ×4 at 0.0311 0.9974 0.7402; neighbours 8 O at 2.39–2.72 Å
Mg ×4 at 0.3151 0.5518 0.0812; neighbours 6 O at 1.96–2.13 Å
Mg ×4 at 0.6487 0.0448 0.9139; neighbours 6 O at 1.98–2.21 Å
S ×4 at 0.3608 0.7399 0.7663; neighbours 4 O at 1.44–1.48 Å
S ×4 at 0.6715 0.7557 0.5688; neighbours 4 O at 1.46–1.48 Å
S ×4 at 0.9661 0.7537 0.9126; neighbours 4 O at 1.45–1.48 Å
O ×4 at 0.1194 0.7592 0.0109; neighbours 1 S at 1.48 Å, 2 Mg at 2.09–2.21 Å
O ×4 at 0.3971 0.7526 0.1869; neighbours 1 S at 1.48 Å, 2 Mg at 2.12 Å
O ×4 at 0.4756 0.7415 0.0510; neighbours 1 S at 1.48 Å, 2 Mg at 2.10–2.13 Å
O ×4 at 0.0465 0.7801 0.8515; neighbours 1 S at 1.46 Å, 2 Ca at 2.39–2.45 Å
O ×4 at 0.1599 0.7951 0.2291; neighbours 1 S at 1.47 Å, 2 Ca at 2.41–2.43 Å
O ×4 at 0.7982 0.7433 0.1704; neighbours 1 S at 1.47 Å, 2 Ca at 2.39–2.43 Å
O ×4 at 0.4720 0.5973 0.8305; neighbours 1 S at 1.44 Å, 1 Mg at 1.96 Å
O ×4 at 0.6989 0.5886 0.5292; neighbours 1 S at 1.46 Å, 1 Mg at 1.99 Å
O ×4 at 0.8804 0.5691 0.8918; neighbours 1 S at 1.48 Å, 1 Mg at 2.06 Å, 1 Ca at 2.67 Å
O ×4 at 0.8261 0.6083 0.3953; neighbours 1 S at 1.45 Å, 1 Mg at 1.98 Å
O ×4 at 0.4027 0.5800 0.3128; neighbours 1 S at 1.48 Å, 1 Mg at 2.08 Å, 1 Ca at 2.72 Å
O ×4 at 0.2869 0.0817 0.4689; neighbours 1 S at 1.46 Å, 1 Mg at 2.00 Å
Volume 215.0 Å³ per formula unit, formation energy -2.339 eV/atom

Ca3MgSi2O8
Space group P2_1/c (No. 14), 56 atoms in the conventional cell
Cell: a = 9.765 Å, b = 5.205 Å, c = 13.532 Å, β = 97.97 °
Ca ×4 at 0.0701 0.7587 0.4065; neighbours 9 O at 2.25–2.80 Å
Ca ×4 at 0.7375 0.7526 0.9770; neighbours 7 O at 2.24–3.11 Å
Ca ×4 at 0.4798 0.7707 0.6228; neighbours 8 O at 2.17–2.96 Å
Mg ×4 at 0.1626 0.2391 0.7883; neighbours 6 O at 1.97–2.50 Å
Si ×4 at 0.8883 0.2842 0.3635; neighbours 4 O at 1.62–1.66 Å
Si ×4 at 0.6282 0.2318 0.6388; neighbours 4 O at 1.59–1.65 Å
O ×4 at 0.3001 0.4874 0.3682; neighbours 1 Si at 1.63 Å, 1 Mg at 1.99 Å, 3 Ca at 2.50–2.76 Å
O ×4 at 0.1480 0.0879 0.1576; neighbours 1 Si at 1.64 Å, 1 Mg at 1.97 Å, 2 Ca at 2.36–2.41 Å
O ×4 at 0.7727 0.3294 0.9266; neighbours 1 Si at 1.62 Å, 4 Ca at 2.35–3.11 Å
O ×4 at 0.5719 0.1266 0.7363; neighbours 1 Si at 1.59 Å, 2 Ca at 2.17–2.49 Å
O ×4 at 0.2578 0.9873 0.3821; neighbours 1 Si at 1.65 Å, 1 Mg at 2.04 Å, 3 Ca at 2.25–2.86 Å
O ×4 at 0.9612 0.7138 0.5620; neighbours 1 Si at 1.66 Å, 4 Ca at 2.33–2.80 Å, 1 Mg at 2.50 Å
O ×4 at 0.5062 0.7354 0.9481; neighbours 1 Si at 1.64 Å, 4 Ca at 2.24–2.96 Å
O ×4 at 0.0715 0.6062 0.2277; neighbours 1 Si at 1.63 Å, 2 Mg at 2.12–2.40 Å, 2 Ca at 2.55–2.79 Å
Volume 170.3 Å³ per formula unit, formation energy -3.303 eV/atom

---

Relaxed crystal structure (±0.03 eV per atom)

### CaMg6SiO8
Space group Cm (No. 8), 32 atoms in the conventional cell
Cell: a = 5.985 Å, b = 6.131 Å, c = 9.309 Å, β = 92.60 °
Ca ×2 at 0.5079 0.5000 0.9941; neighbours 6 O at 2.19–2.59 Å
Mg ×2 at 0.5072 0.5000 0.4873; neighbours 6 O at 2.00–2.22 Å
Mg ×2 at 0.0083 0.5000 0.4876; neighbours 6 O at 2.01–2.15 Å
Mg ×4 at 0.7728 0.7470 0.7093; neighbours 5 O at 2.05–2.15 Å
Mg ×4 at 0.2437 0.2510 0.2648; neighbours 6 O at 2.01–2.18 Å
Si ×2 at 0.0087 0.5000 0.0424; neighbours 3 O at 1.66–2.01 Å
O ×2 at 0.5201 0.5000 0.7262; neighbours 5 Mg at 2.14–2.22 Å, 1 Ca at 2.50 Å
O ×2 at 0.4957 0.5000 0.2719; neighbours 5 Mg at 2.00–2.15 Å, 1 Ca at 2.59 Å
O ×2 at 0.0271 0.5000 0.7039; neighbours 5 Mg at 2.01–2.15 Å
O ×2 at 0.9836 0.5000 0.2566; neighbours 1 Si at 2.01 Å, 5 Mg at 2.11–2.18 Å
O ×4 at 0.1927 0.2983 0.0521; neighbours 1 Si at 1.66 Å, 1 Mg at 2.01 Å, 2 Ca at 2.19–2.34 Å
O ×4 at 0.7580 0.7505 0.4888; neighbours 6 Mg at 2.05–2.15 Å
Volume 170.6 Å³ per formula unit, formation energy -45.48 eV per formula unit